Crystal structure (computed, from a machine-learned potential, ±0.03 eV/atom)

### Cu3PbV2Cl2O8
Space group Ibam (No. 72), 64 atoms in the conventional cell
Cell: a = 8.959 Å, b = 11.018 Å, c = 9.299 Å
V ×8 at 0.5000 0.2958 0.7500; neighbours 4 O at 1.69–1.74 Å
Cu ×4 at 0.0000 0.0000 0.5000; neighbours 4 O at 1.95 Å
Cu ×8 at 0.7487 0.3281 0.0000; neighbours 4 O at 1.94–1.96 Å, 2 Cl at 2.73–2.90 Å
Pb ×4 at 0.5000 0.0000 0.7500; neighbours 4 O at 2.59 Å, 4 Cl at 3.01 Å
Cl ×8 at 0.3147 0.0854 0.5000; neighbours 2 Cu at 2.73–2.90 Å, 2 Pb at 3.01 Å
O ×16 at 0.8861 0.2985 0.1570; neighbours 1 V at 1.69 Å, 1 Cu at 1.94 Å, 1 Pb at 2.59 Å
O ×16 at 0.5986 0.3901 0.8654; neighbours 1 V at 1.74 Å, 2 Cu at 1.95 Å
Volume 229.5 Å³ per formula unit, formation energy -1.586 eV/atom

---

Crystal structure (±0.03 eV per atom)

Rb11Cu18Cl30O2
Space group P-1 (No. 2), 61 atoms in the conventional cell
Cell: a = 10.953 Å, b = 12.672 Å, c = 13.528 Å, α = 62.53 °, β = 66.51 °, γ = 89.94 °
Rb ×1; neighbours 8 Cl at 3.28–3.63 Å
Rb ×2; neighbours 9 Cl at 3.15–3.69 Å
Rb ×2; neighbours 8 Cl at 3.18–3.48 Å
Rb ×2; neighbours 8 Cl at 3.19–3.58 Å, 1 O at 3.22 Å
Rb ×2; neighbours 9 Cl at 3.19–3.52 Å
Rb ×2; neighbours 9 Cl at 3.22–3.55 Å
Cu ×1; neighbours 2 Cl at 2.16 Å
Cu ×2; neighbours 2 O at 1.78–1.84 Å, 1 Cl at 2.18 Å
Cu ×2; neighbours 4 Cl at 2.24–2.68 Å
Cu ×2; neighbours 4 Cl at 2.32–2.35 Å
Cu ×2; neighbours 4 Cl at 2.31–2.35 Å
Cu ×2; neighbours 4 Cl at 2.23–2.63 Å
Cu ×2; neighbours 4 Cl at 2.24–2.63 Å
Cu ×2; neighbours 4 Cl at 2.21–2.45 Å
Cu ×2; neighbours 4 Cl at 2.22–2.47 Å
Cu ×1; neighbours 4 Cl at 2.22–2.85 Å
Cl ×2; neighbours 3 Cu at 2.31–2.37 Å, 2 Rb at 3.25–3.29 Å
Cl ×2; neighbours 1 Cu at 2.18 Å, 4 Rb at 3.32–3.48 Å
Cl ×2; neighbours 1 Cu at 2.85 Å, 5 Rb at 3.15–3.28 Å
Cl ×2; neighbours 3 Cu at 2.27–2.31 Å, 3 Rb at 3.49–3.63 Å
Cl ×2; neighbours 2 Cu at 2.21 Å, 3 Rb at 3.29–3.43 Å
Cl ×2; neighbours 3 Cu at 2.16–2.68 Å, 2 Rb at 3.35–3.52 Å
Cl ×2; neighbours 1 Cu at 2.22 Å, 4 Rb at 3.18–3.37 Å
Cl ×2; neighbours 2 Cu at 2.23–2.34 Å, 3 Rb at 3.23–3.34 Å
Cl ×2; neighbours 2 Cu at 2.24–2.35 Å, 3 Rb at 3.26–3.41 Å
Cl ×2; neighbours 2 Cu at 2.31–2.39 Å, 3 Rb at 3.25–3.55 Å
Cl ×2; neighbours 2 Cu at 2.32–2.38 Å, 3 Rb at 3.19–3.63 Å
Cl ×2; neighbours 2 Cu at 2.25–2.45 Å, 4 Rb at 3.33–3.67 Å
Cl ×2; neighbours 2 Cu at 2.24–2.47 Å, 4 Rb at 3.45–3.69 Å
Cl ×2; neighbours 3 Cu at 2.26–2.63 Å, 2 Rb at 3.46 Å
Cl ×2; neighbours 3 Cu at 2.27–2.63 Å, 2 Rb at 3.49–3.52 Å
O ×2; neighbours 2 Cu at 1.78–1.84 Å, 1 Rb at 3.22 Å
Volume 1488.9 Å³ per formula unit, formation energy -75.52 eV per formula unit